K3SnSb3 polymorphs (computed, ±5 kJ/mol)

1) P-1, 258.7 Å³ per formula unit, energy above the lowest 62.4 kJ/mol; a = 5.092 Å, b = 7.035 Å, c = 15.488 Å, α = 101.7 °, β = 92.2 °, γ = 106.9 °
   K (0.000, 0.000, 0.000): 6 Sb at 3.44–3.64 Å, 6 K at 3.70–4.76 Å
   K (0.000, 0.000, 0.500): 2 Sn at 3.43 Å, 4 Sb at 3.45–3.62 Å, 6 K at 3.80–4.67 Å
   K (0.239, 0.568, 0.374): 2 Sn at 3.50–3.97 Å, 5 Sb at 3.55–4.15 Å, 7 K at 3.80–5.05 Å
   K (0.235, 0.584, 0.875): 6 Sb at 3.47–4.17 Å, 1 Sn at 3.50 Å, 6 K at 3.70–4.89 Å
   Sn (0.223, 0.139, 0.722): 3 Sb at 2.81–2.93 Å, 4 K at 3.43–3.97 Å
   Sb (0.239, 0.118, 0.221): 1 Sn at 2.81 Å, 2 Sb at 2.85–2.87 Å, 4 K at 3.44–4.04 Å
   Sb (0.414, 0.798, 0.118): 1 Sb at 2.87 Å, 1 Sn at 2.91 Å, 6 K at 3.51–4.17 Å
   Sb (0.416, 0.817, 0.620): 1 Sb at 2.85 Å, 1 Sn at 2.93 Å, 6 K at 3.45–4.15 Å
2) Cm, 256.2 Å³ per formula unit, energy above the lowest 0.0 kJ/mol; a = 17.544 Å, b = 4.255 Å, c = 6.899 Å, β = 95.7 °
   K (0.998, 0.000, 0.997): 2 Sn at 3.52–3.96 Å, 6 Sb at 3.56–3.89 Å, 6 K at 4.25–4.51 Å
   K (0.795, 0.500, 0.753): 2 Sn at 3.52 Å, 5 Sb at 3.53–4.05 Å, 8 K at 4.18–4.45 Å
   K (0.710, 0.000, 0.256): 6 Sb at 3.59–3.81 Å, 1 Sn at 3.83 Å, 8 K at 4.18–4.51 Å
   Sn (0.914, 0.000, 0.511): 3 Sb at 2.85–2.89 Å, 5 K at 3.52–3.96 Å
   Sb (0.630, 0.000, 0.749): 2 Sb at 2.86 Å, 6 K at 3.60–3.81 Å
   Sb (0.874, 0.500, 0.245): 2 Sn at 2.85 Å, 6 K at 3.53–3.90 Å
   Sb (0.578, 0.500, 0.491): 2 Sb at 2.86 Å, 1 Sn at 2.89 Å, 5 K at 3.56–4.05 Å

---

Mg14SnSb polymorphs (±7 meV/atom)

a) Amm2, 365.6 Å³ per formula unit, energy above the lowest 25 meV/atom
   Mg: 8 to 12 Mg at 3.14–3.28 Å, 0 to 2 Sb at 3.13–3.22 Å, 0 to 2 Sn at 3.15–3.19 Å
   Sn: 10 Mg at 3.15–3.19 Å, 2 Sb at 3.26 Å
   Sb: 10 Mg at 3.13–3.22 Å, 2 Sn at 3.26 Å
b) P-6m2, 360.6 Å³ per formula unit, energy above the lowest 0 meV/atom
   Mg: 10 to 12 Mg at 3.12–3.21 Å, 0 to 2 Sn at 3.16–3.18 Å, 0 to 2 Sb at 3.16–3.20 Å
   Sn: 12 Mg at 3.16–3.18 Å
   Sb: 12 Mg at 3.16–3.20 Å

---

ZnSnSb2 polymorphs (±0.6 kcal/mol)

1) P-4m2, 122.4 Å³ per formula unit, energy above the lowest 0.4 kcal/mol; a = 4.439 Å, c = 6.214 Å
   Zn: 4 Sb at 2.62 Å
   Sn: 4 Sb at 2.80 Å
   Sb: 2 Zn at 2.62 Å, 2 Sn at 2.80 Å

2) P1, 115.8 Å³ per formula unit, energy above the lowest 8.8 kcal/mol; a = 4.464 Å, b = 4.468 Å, c = 40.222 Å, α = 87.2 °, β = 86.9 °, γ = 60.2 °
   Zn: 3 to 4 Sb at 2.57–2.94 Å
   Sn: 4 to 6 Sb at 2.79–3.43 Å
   Sb: 0 to 5 Zn at 2.57–2.94 Å, 0 to 2 Sb at 2.86–3.33 Å, 0 to 6 Sn at 2.79–3.43 Å

3) I-42d, 122.6 Å³ per formula unit, energy above the lowest 0.0 kcal/mol; a = 6.250 Å, c = 12.550 Å
   Zn: 4 Sb at 2.63 Å
   Sn: 4 Sb at 2.80 Å
   Sb: 2 Zn at 2.63 Å, 2 Sn at 2.80 Å